Relaxed crystal structures (computed, ±0.03 eV per atom)

### CdSO4
Space group Pmn2_1 (No. 31), 12 atoms in the conventional cell
Cell: a = 6.514 Å, b = 4.680 Å, c = 4.706 Å
Cd ×2 at 0.5000 0.3633 0.7533; neighbours 6 O at 2.22–2.54 Å
S ×2 at 0.5000 0.8362 0.2306; neighbours 4 O at 1.46–1.48 Å
O ×4 at 0.8196 0.3045 0.5999; neighbours 1 S at 1.48 Å, 2 Cd at 2.22–2.54 Å
O ×2 at 0.0000 0.8566 0.6709; neighbours 1 S at 1.46 Å, 1 Cd at 2.22 Å
O ×2 at 0.0000 0.1993 0.0410; neighbours 1 S at 1.47 Å, 1 Cd at 2.28 Å
Volume 71.7 Å³ per formula unit, formation energy -9.84 eV per formula unit

---

### Cd2SO6
Space group C2/c (No. 15), 36 atoms in the conventional cell
Cell: a = 11.234 Å, b = 7.848 Å, c = 6.767 Å, β = 122.30 °
Cd ×8 at 0.2658 0.5875 0.3258; neighbours 6 O at 2.21–2.40 Å
S ×4 at 0.0000 0.3092 0.2500; neighbours 4 O at 1.47–1.49 Å
O ×8 at 0.8771 0.4192 0.0941; neighbours 1 S at 1.49 Å, 2 Cd at 2.35–2.40 Å
O ×8 at 0.9700 0.2040 0.3974; neighbours 1 S at 1.47 Å, 1 Cd at 2.27 Å
O ×8 at 0.3097 0.3550 0.1919; neighbours 3 Cd at 2.21–2.30 Å
Volume 126.1 Å³ per formula unit, formation energy -9.58 eV per formula unit